## Relaxed crystal structure (computed, from a machine-learned potential, ±5 kJ/mol per atom)

CuH7C3NO6
Space group P2_12_12_1 (No. 19), 72 atoms in the conventional cell
Cell: a = 6.976 Å, b = 8.071 Å, c = 13.330 Å
Cu ×4 at 0.9984 0.5127 0.5885
H ×4 at 0.0561 0.4285 0.3339
H ×4 at 0.9370 0.5984 0.3110
H ×4 at 0.1100 0.5405 0.2302
H ×4 at 0.8973 0.4356 0.2373
H ×4 at 0.2763 0.2022 0.5422
H ×4 at 0.7167 0.7846 0.5520
H ×4 at 0.9249 0.2622 0.7443
C ×4 at 0.2273 0.2313 0.4661
C ×4 at 0.7692 0.7490 0.4778
C ×4 at 0.0810 0.2728 0.7429
N ×4 at 0.0006 0.5003 0.2761
O ×4 at 0.1244 0.3560 0.4540
O ×4 at 0.2791 0.1359 0.3958
O ×4 at 0.8867 0.6314 0.4715
O ×4 at 0.7105 0.8265 0.4020
O ×4 at 0.1527 0.3824 0.6856
O ×4 at 0.1780 0.1787 0.7971
Volume 187.6 Å³ per formula unit, formation energy -1466 kJ/mol